Relaxed crystal structures (computed, ±1.2 kcal/mol per atom)

### PbInMo12S16
Space group R-3 (No. 148), 90 atoms in the conventional cell
Cell: a = 9.124 Å, c = 22.730 Å
In ×3 at 0.3333 0.6667 0.1667
Mo ×18 at 0.9840 0.1604 0.2006
Mo ×18 at 0.6501 0.4939 0.0334
Pb ×3 at 0.6667 0.3333 0.3333
S ×6 at 0.0000 0.0000 0.1211
S ×6 at 0.3333 0.6667 0.2866
S ×18 at 0.0385 0.7097 0.2082
S ×18 at 0.7043 0.0430 0.0416
Volume 546.2 Å³ per formula unit, formation energy -505 kcal/mol
Same arrangement of atoms: PbLaMo12Se16

---

### MgCu2Fe2S4
Space group P-42m (No. 111), 9 atoms in the conventional cell
Cell: a = 5.451 Å, c = 5.565 Å
Mg ×1 at 0.0000 0.0000 0.0000
Fe ×1 at 0.5000 0.5000 0.5000
Fe ×1 at 0.0000 0.0000 0.5000
Cu ×2 at 0.0000 0.5000 0.0000
S ×4 at 0.7485 0.2515 0.2519
Volume 165.3 Å³ per formula unit, formation energy -118 kcal/mol

---

### TmCr4Al8
Space group I4/mmm (No. 139), 26 atoms in the conventional cell
Cell: a = 8.886 Å, c = 5.073 Å
Tm ×2 at 0.5000 0.5000 0.5000
Al ×8 at 0.5000 0.7214 0.0000
Al ×8 at 0.5000 0.8358 0.5000
Cr ×8 at 0.7500 0.7500 0.7500
Volume 200.3 Å³ per formula unit, formation energy -66 kcal/mol
Same arrangement of atoms: EuCu4Al8, UMn4Al8, HoFe4Al8, NdFe4Ga8

---

### AlH36C12S6Cl3O6
Space group R-3 (No. 148), 192 atoms in the conventional cell
Cell: a = 10.272 Å, c = 21.887 Å
Al ×3 at 0.0000 0.0000 0.5000
H ×18 at 0.5676 0.6868 0.4917
H ×18 at 0.2988 0.2500 0.6929
H ×18 at 0.7078 0.1061 0.3319
H ×18 at 0.1548 0.5296 0.5627
H ×18 at 0.5669 0.9636 0.4583
H ×18 at 0.1838 0.9864 0.6761
C ×18 at 0.7338 0.0244 0.3518
C ×18 at 0.0809 0.4251 0.5386
S ×18 at 0.9019 0.7186 0.4238
Cl ×6 at 0.0000 0.0000 0.2510
Cl ×3 at 0.3333 0.6667 0.6667
O ×18 at 0.9707 0.1352 0.5484
Volume 666.7 Å³ per formula unit, formation energy -660 kcal/mol